## Crystal structures (computed, from a machine-learned potential, ±0.05 eV per atom)

### NdAuIn
Space group P-62m (No. 189), 9 atoms in the conventional cell
Cell: a = 7.649 Å, c = 4.130 Å
Nd ×3 at 0.0000 0.5901 0.5000
In ×3 at 0.0000 0.2528 0.0000
Au ×1 at 0.0000 0.0000 0.5000
Au ×2 at 0.6667 0.3333 0.0000
Volume 69.8 Å³ per formula unit, formation energy -2.50 eV per formula unit

### NdAu2In4
Space group Pnma (No. 62), 28 atoms in the conventional cell
Cell: a = 18.222 Å, b = 4.575 Å, c = 7.347 Å
Nd ×4 at 0.1419 0.2500 0.9721
In ×4 at 0.6887 0.7500 0.2390
In ×4 at 0.9336 0.7500 0.4835
In ×4 at 0.6848 0.7500 0.8288
In ×4 at 0.0355 0.7500 0.1403
Au ×4 at 0.2828 0.7500 0.9623
Au ×4 at 0.0379 0.7500 0.7559
Volume 153.1 Å³ per formula unit, formation energy -3.72 eV per formula unit

### Ni2AuIn
Space group I4/mmm (No. 139), 8 atoms in the conventional cell
Cell: a = 4.101 Å, c = 6.747 Å
In ×2 at 0.5000 0.5000 0.5000
Ni ×4 at 0.0000 0.5000 0.7500
Au ×2 at 0.5000 0.5000 0.0000
Volume 56.7 Å³ per formula unit, formation energy -0.71 eV per formula unit